Crystal structures (calculated, ±3 kJ/mol per atom)

MgBi4O8
Space group P1 (No. 1), 13 atoms in the conventional cell
Cell: a = 5.650 Å, b = 6.155 Å, c = 6.434 Å, α = 106.75 °, β = 90.41 °, γ = 111.93 °
Mg ×1 at 0.6718 0.8608 0.9024; neighbours 4 O at 1.97–2.05 Å
Bi ×1 at 0.7934 0.0949 0.4135; neighbours 5 O at 2.05–2.55 Å
Bi ×1 at 0.2464 0.9933 0.6730; neighbours 5 O at 2.11–2.63 Å
Bi ×1 at 0.4667 0.4455 0.2775; neighbours 5 O at 2.14–2.61 Å
Bi ×1 at 0.0102 0.5156 0.9946; neighbours 6 O at 2.06–2.23 Å
O ×1 at 0.8427 0.8823 0.6372; neighbours 1 Mg at 1.98 Å, 2 Bi at 2.11–2.28 Å
O ×1 at 0.7518 0.2190 0.0830; neighbours 1 Mg at 2.05 Å, 3 Bi at 2.10–2.61 Å
O ×1 at 0.2925 0.7627 0.8769; neighbours 1 Mg at 1.99 Å, 2 Bi at 2.07–2.27 Å
O ×1 at 0.7901 0.7244 0.1048; neighbours 1 Mg at 1.97 Å, 3 Bi at 2.09–2.55 Å
O ×1 at 0.2452 0.2897 0.9610; neighbours 3 Bi at 2.14–2.23 Å
O ×1 at 0.2360 0.6614 0.3034; neighbours 3 Bi at 2.11–2.63 Å
O ×1 at 0.7900 0.3801 0.6943; neighbours 2 Bi at 2.06–2.13 Å
O ×1 at 0.1858 0.2073 0.4406; neighbours 3 Bi at 2.05–2.36 Å
Volume 197.1 Å³ per formula unit, formation energy -1639 kJ/mol

Mg3BiO4
Space group Pm-3m (No. 221), 8 atoms in the conventional cell
Cell: a = 4.625 Å
Mg ×3 at 0.0000 0.5000 0.5000; neighbours 6 O at 2.31 Å
Bi ×1 at 0.0000 0.0000 0.0000; neighbours 6 O at 2.31 Å
O ×3 at 0.5000 0.0000 0.0000; neighbours 4 Mg at 2.31 Å, 2 Bi at 2.31 Å
O ×1 at 0.5000 0.5000 0.5000; neighbours 6 Mg at 2.31 Å
Volume 98.9 Å³ per formula unit, formation energy -1489 kJ/mol
Same arrangement of atoms: Mg3MnO4, SrCa3O4, Mg3CeO4, Mg3ZnO4

MgBi4O8
Space group Cm (No. 8), 26 atoms in the conventional cell
Cell: a = 12.986 Å, b = 3.353 Å, c = 10.503 Å, β = 116.07 °
Mg ×2 at 0.8024 0.5000 0.7967; neighbours 6 O at 2.07–2.22 Å
Bi ×2 at 0.6268 0.0000 0.8767; neighbours 6 O at 2.06–2.17 Å
Bi ×2 at 0.6162 0.5000 0.4638; neighbours 7 O at 2.12–2.90 Å
Bi ×2 at 0.3793 0.5000 0.5634; neighbours 7 O at 2.09–2.92 Å
Bi ×2 at 0.3764 0.0000 0.1709; neighbours 6 O at 2.13–2.85 Å
O ×2 at 0.3737 0.5000 0.2943; neighbours 4 Bi at 2.13–2.86 Å
O ×2 at 0.4507 0.0000 0.7698; neighbours 3 Bi at 2.06–2.57 Å, 1 Mg at 2.07 Å
O ×2 at 0.5640 0.0000 0.3150; neighbours 3 Bi at 2.19–2.23 Å
O ×2 at 0.6255 0.5000 0.7450; neighbours 1 Mg at 2.12 Å, 4 Bi at 2.17–2.92 Å
O ×2 at 0.1508 0.0000 0.0165; neighbours 3 Bi at 2.16–2.65 Å
O ×2 at 0.7572 0.0000 0.6425; neighbours 3 Bi at 2.09–2.58 Å, 2 Mg at 2.22 Å
O ×2 at 0.8009 0.0000 0.9268; neighbours 3 Bi at 2.08–2.85 Å, 2 Mg at 2.17 Å
O ×2 at 0.2710 0.0000 0.4424; neighbours 3 Bi at 2.12–2.20 Å
Volume 205.4 Å³ per formula unit, formation energy -1582 kJ/mol

MgBi2O4
Space group P-1 (No. 2), 14 atoms in the conventional cell
Cell: a = 6.254 Å, b = 6.318 Å, c = 6.354 Å, α = 70.74 °, β = 70.23 °, γ = 67.63 °
Mg ×2 at 0.5127 0.7962 0.7272; neighbours 5 O at 2.01–2.11 Å
Bi ×2 at 0.2477 0.4212 0.7602; neighbours 5 O at 2.07–2.81 Å
Bi ×2 at 0.8890 0.0817 0.7677; neighbours 5 O at 2.07–2.71 Å
O ×2 at 0.4161 0.5510 0.2960; neighbours 3 Bi at 2.08–2.73 Å, 1 Mg at 2.11 Å
O ×2 at 0.3257 0.1440 0.6142; neighbours 2 Mg at 2.03–2.07 Å, 2 Bi at 2.07–2.71 Å
O ×2 at 0.2908 0.1855 0.0899; neighbours 1 Mg at 2.01 Å, 2 Bi at 2.16 Å
O ×2 at 0.1706 0.7992 0.9437; neighbours 3 Bi at 2.07–2.81 Å, 1 Mg at 2.11 Å
Volume 106.3 Å³ per formula unit, formation energy -1109 kJ/mol